Relaxed crystal structures (computed, machine-learned potential, ±0.7 kcal/mol per atom)

### Li3Ti3VO8
Space group C2/m (No. 12), 30 atoms in the conventional cell
Cell: a = 10.175 Å, b = 5.846 Å, c = 5.955 Å, β = 125.18 °
Li ×2 at 0.0000 0.5000 0.5000; neighbours 6 O at 2.09–2.12 Å
Li ×4 at 0.7500 0.2500 0.5000; neighbours 6 O at 2.14–2.18 Å
Ti ×2 at 0.5000 0.0000 0.0000; neighbours 6 O at 1.95 Å
Ti ×4 at 0.2500 0.7500 0.0000; neighbours 6 O at 1.99–2.04 Å
V ×2 at 0.0000 0.0000 0.0000; neighbours 6 O at 2.07 Å
O ×4 at 0.2653 0.0000 0.7771; neighbours 3 Ti at 1.95–2.04 Å, 2 Li at 2.14 Å
O ×4 at 0.2510 0.5000 0.7634; neighbours 2 Ti at 2.03 Å, 1 V at 2.07 Å, 3 Li at 2.09–2.14 Å
O ×8 at 0.0116 0.7366 0.7802; neighbours 2 Ti at 1.95–1.99 Å, 1 V at 2.07 Å, 2 Li at 2.12–2.18 Å
Volume 144.8 Å³ per formula unit, formation energy -981 kcal/mol

### Li4Ti3VO8
Space group R-3m (No. 166), 48 atoms in the conventional cell
Cell: a = 5.828 Å, c = 14.620 Å
Li ×9 at 0.3333 0.1667 0.6667; neighbours 6 O at 2.12–2.14 Å
Li ×3 at 0.3333 0.6667 0.6667; neighbours 6 O at 2.09 Å
Ti ×9 at 0.5000 0.0000 0.5000; neighbours 6 O at 2.02–2.04 Å
V ×3 at 0.0000 0.0000 0.5000; neighbours 6 O at 2.07 Å
O ×18 at 0.1704 0.8296 0.5784; neighbours 2 Ti at 2.02 Å, 1 V at 2.07 Å, 3 Li at 2.09–2.14 Å
O ×6 at 0.3333 0.6667 0.4216; neighbours 3 Ti at 2.04 Å, 3 Li at 2.12 Å
Volume 143.3 Å³ per formula unit, formation energy -1026 kcal/mol

### Li2TiVO4
Space group Cm (No. 8), 64 atoms in the conventional cell
Cell: a = 10.098 Å, b = 11.604 Å, c = 5.141 Å, β = 108.99 °
Li ×2 at 0.8752 0.0000 0.0027; neighbours 6 O at 2.08–2.12 Å
Li ×4 at 0.3757 0.7505 0.0011; neighbours 6 O at 2.08–2.15 Å
Li ×2 at 0.3755 0.0000 0.9977; neighbours 6 O at 2.08–2.11 Å
Li ×4 at 0.1258 0.8750 0.9993; neighbours 6 O at 2.09–2.18 Å
Li ×4 at 0.6236 0.1245 0.9991; neighbours 6 O at 2.08–2.16 Å
Ti ×4 at 0.3716 0.6286 0.5024; neighbours 6 O at 1.96–2.03 Å, 2 V at 2.84–2.90 Å
Ti ×4 at 0.3772 0.8796 0.4974; neighbours 6 O at 1.97–2.07 Å, 1 Ti at 2.79 Å, 1 V at 2.87 Å
V ×2 at 0.6238 0.5000 0.4978; neighbours 6 O at 2.00–2.05 Å
V ×4 at 0.6258 0.2480 0.5001; neighbours 6 O at 2.05 Å, 1 Ti at 2.84 Å
V ×2 at 0.6258 0.0000 0.5019; neighbours 6 O at 2.06 Å, 4 Ti at 2.87–2.90 Å
O ×4 at 0.7546 0.1248 0.7408; neighbours 1 Ti at 1.96 Å, 2 V at 2.05 Å, 3 Li at 2.08–2.16 Å
O ×4 at 0.2502 0.8779 0.7274; neighbours 1 Ti at 2.01 Å, 2 V at 2.01–2.06 Å, 3 Li at 2.10–2.16 Å
O ×4 at 0.9994 0.8768 0.2725; neighbours 2 V at 2.00–2.06 Å, 1 Ti at 2.01 Å, 3 Li at 2.10–2.18 Å
O ×4 at 0.4965 0.1242 0.2616; neighbours 1 Ti at 1.97 Å, 2 V at 2.06 Å, 3 Li at 2.08–2.14 Å
O ×2 at 0.9915 0.0000 0.7267; neighbours 2 Ti at 2.03 Å, 1 V at 2.05 Å, 3 Li at 2.12–2.16 Å
O ×4 at 0.4935 0.7484 0.7338; neighbours 2 Ti at 1.98–2.06 Å, 1 V at 2.07 Å, 3 Li at 2.09–2.14 Å
O ×2 at 0.4988 0.0000 0.7440; neighbours 2 Ti at 2.01 Å, 1 V at 2.06 Å, 3 Li at 2.08 Å
O ×2 at 0.7587 0.0000 0.2725; neighbours 2 Ti at 2.01 Å, 1 V at 2.06 Å, 3 Li at 2.09–2.16 Å
O ×4 at 0.2563 0.7482 0.2639; neighbours 2 Ti at 1.96–2.07 Å, 1 V at 2.06 Å, 3 Li at 2.08–2.14 Å
O ×2 at 0.2507 0.0000 0.2577; neighbours 2 Ti at 2.02 Å, 1 V at 2.05 Å, 3 Li at 2.09–2.11 Å
Volume 71.2 Å³ per formula unit, formation energy -499 kcal/mol

### Li4TiV5O12
Space group P1 (No. 1), 22 atoms in the conventional cell
Cell: a = 4.975 Å, b = 5.073 Å, c = 9.932 Å, α = 89.01 °, β = 88.26 °, γ = 60.80 °
Li ×1 at 0.6053 0.3630 0.2473; neighbours 4 O at 1.99–2.05 Å
Li ×1 at 0.4131 0.1690 0.7414; neighbours 5 O at 2.05–2.20 Å
Li ×1 at 0.2929 0.9985 0.2478; neighbours 5 O at 2.01–2.36 Å
Li ×1 at 0.0987 0.8255 0.7403; neighbours 5 O at 2.03–2.24 Å
Ti ×1 at 0.9701 0.9369 0.0109; neighbours 6 O at 1.92–2.03 Å, 2 V at 2.88 Å
V ×1 at 0.0909 0.5214 0.4924; neighbours 6 O at 1.94–2.09 Å, 2 V at 2.78–2.85 Å
V ×1 at 0.7651 0.1889 0.5054; neighbours 6 O at 1.97–2.02 Å, 2 V at 2.85 Å
V ×1 at 0.2929 0.2796 0.0024; neighbours 6 O at 1.96–2.07 Å, 1 V at 2.87 Å, 1 Ti at 2.88 Å
V ×1 at 0.6351 0.6033 0.9860; neighbours 6 O at 1.96–2.11 Å, 1 V at 2.87 Å, 1 Ti at 2.89 Å
V ×1 at 0.4499 0.8454 0.5065; neighbours 6 O at 1.87–2.00 Å, 2 V at 2.78–2.86 Å
O ×1 at 0.6396 0.2602 0.8961; neighbours 2 V at 1.96 Å, 1 Ti at 2.03 Å, 1 Li at 2.12 Å
O ×1 at 0.6210 0.9416 0.1028; neighbours 1 Ti at 1.93 Å, 2 V at 1.98–2.06 Å, 1 Li at 2.06 Å
O ×1 at 0.4149 0.5191 0.6078; neighbours 3 V at 1.99 Å, 2 Li at 2.04–2.20 Å
O ×1 at 0.4475 0.1762 0.3922; neighbours 3 V at 1.99–2.03 Å, 2 Li at 2.05 Å
O ×1 at 0.1173 0.8610 0.4014; neighbours 3 V at 1.95–2.00 Å, 1 Li at 2.01 Å
O ×1 at 0.9836 0.6165 0.8962; neighbours 2 V at 1.96 Å, 1 Ti at 1.97 Å, 1 Li at 2.08 Å
O ×1 at 0.9604 0.2628 0.1112; neighbours 1 Ti at 1.92 Å, 2 V at 1.98–2.11 Å, 2 Li at 2.05–2.07 Å
O ×1 at 0.1039 0.1819 0.6065; neighbours 3 V at 1.97–2.02 Å, 2 Li at 2.05–2.24 Å
O ×1 at 0.7485 0.8560 0.6134; neighbours 3 V at 1.87–2.09 Å, 2 Li at 2.07–2.12 Å
O ×1 at 0.7598 0.5238 0.3930; neighbours 3 V at 1.94–2.01 Å, 1 Li at 2.02 Å
O ×1 at 0.2851 0.9493 0.8897; neighbours 1 Ti at 1.97 Å, 2 V at 2.02–2.05 Å, 2 Li at 2.03–2.10 Å
O ×1 at 0.3043 0.6202 0.1094; neighbours 1 Ti at 1.93 Å, 2 V at 1.99–2.07 Å, 2 Li at 1.99–2.36 Å
Volume 218.7 Å³ per formula unit, formation energy -1302 kcal/mol

### LiTiVO4
Space group Imma (No. 74), 28 atoms in the conventional cell
Cell: a = 5.850 Å, b = 5.867 Å, c = 8.403 Å
Li ×4 at 0.5000 0.2500 0.3712; neighbours 4 O at 1.97 Å
Ti ×4 at 0.0000 0.0000 0.5000; neighbours 6 O at 1.96 Å
V ×4 at 0.7500 0.2500 0.7500; neighbours 6 O at 1.99–2.05 Å
O ×8 at 0.7772 0.2500 0.5064; neighbours 2 Ti at 1.96 Å, 1 Li at 1.98 Å, 1 V at 2.05 Å
O ×8 at 0.0000 0.0217 0.7329; neighbours 1 Ti at 1.96 Å, 1 Li at 1.97 Å, 2 V at 1.99 Å
Volume 72.1 Å³ per formula unit, formation energy -462 kcal/mol

### Li4Ti3VO8
Space group Pm (No. 6), 16 atoms in the conventional cell
Cell: a = 5.842 Å, b = 4.134 Å, c = 6.376 Å, β = 115.16 °
Li ×1 at 0.4450 0.0000 0.1081; neighbours 6 O at 2.02–2.17 Å
Li ×1 at 0.7989 0.5000 0.3614; neighbours 6 O at 1.96–2.23 Å
Li ×1 at 0.1991 0.0000 0.6416; neighbours 6 O at 1.96–2.21 Å
Li ×1 at 0.5474 0.5000 0.8899; neighbours 6 O at 2.00–2.20 Å
Ti ×1 at 0.9344 0.0000 0.1298; neighbours 6 O at 1.95–2.07 Å
Ti ×1 at 0.3163 0.5000 0.3873; neighbours 6 O at 1.90–2.10 Å, 2 Ti at 2.88 Å
Ti ×1 at 0.6840 0.0000 0.6086; neighbours 6 O at 1.91–2.09 Å, 2 Ti at 2.88 Å
V ×1 at 0.0650 0.5000 0.8707; neighbours 6 O at 2.03–2.09 Å
O ×1 at 0.9416 0.5000 0.1328; neighbours 2 Li at 1.96–2.16 Å, 3 Ti at 2.07–2.10 Å, 1 V at 2.08 Å
O ×1 at 0.4171 0.5000 0.1330; neighbours 1 Ti at 1.95 Å, 4 Li at 2.00–2.08 Å, 1 V at 2.03 Å
O ×1 at 0.8055 0.0000 0.3734; neighbours 2 Ti at 1.91–1.99 Å, 4 Li at 2.07–2.21 Å
O ×1 at 0.3066 0.0000 0.3747; neighbours 2 Li at 2.05–2.17 Å, 4 Ti at 2.07 Å
O ×1 at 0.6900 0.5000 0.6206; neighbours 2 Li at 2.01–2.20 Å, 3 Ti at 2.05 Å, 1 V at 2.09 Å
O ×1 at 0.1999 0.5000 0.6236; neighbours 1 Ti at 1.90 Å, 4 Li at 2.02–2.23 Å, 1 V at 2.04 Å
O ×1 at 0.5958 0.0000 0.8764; neighbours 2 Ti at 1.95–1.98 Å, 4 Li at 2.02–2.16 Å
O ×1 at 0.0535 0.0000 0.8682; neighbours 2 Li at 1.96–2.14 Å, 2 Ti at 2.06–2.09 Å, 2 V at 2.07 Å
Volume 139.4 Å³ per formula unit, formation energy -1025 kcal/mol

### Li2Ti2V3O10
Space group P-1 (No. 2), 34 atoms in the conventional cell
Cell: a = 4.982 Å, b = 7.992 Å, c = 10.096 Å, α = 110.18 °, β = 103.32 °, γ = 94.57 °
Li ×2 at 0.6234 0.6828 0.0897; neighbours 5 O at 1.93–2.37 Å
Li ×2 at 0.1218 0.1847 0.5897; neighbours 5 O at 1.98–2.42 Å
Ti ×2 at 0.2851 0.5967 0.2823; neighbours 6 O at 1.87–2.08 Å, 1 Ti at 2.81 Å
Ti ×2 at 0.7936 0.0871 0.7740; neighbours 6 O at 1.79–2.26 Å, 1 Ti at 2.81 Å, 1 V at 2.89 Å
V ×1 at 0.0000 0.5000 0.5000; neighbours 6 O at 1.96–2.09 Å
V ×2 at 0.0720 0.2177 0.1006; neighbours 6 O at 1.78–2.25 Å
V ×1 at 0.5000 0.0000 0.0000; neighbours 6 O at 1.97–2.04 Å
V ×2 at 0.5731 0.7091 0.6016; neighbours 6 O at 1.91–2.12 Å, 1 Ti at 2.89 Å
O ×2 at 0.6268 0.5405 0.4065; neighbours 3 V at 1.99–2.12 Å, 1 Ti at 2.05 Å, 1 Li at 2.42 Å
O ×2 at 0.1347 0.0508 0.9119; neighbours 3 V at 1.97–2.25 Å, 1 Ti at 2.04 Å, 1 Li at 2.37 Å
O ×2 at 0.9882 0.7045 0.2185; neighbours 2 Ti at 1.87 Å, 2 Li at 1.93–2.05 Å
O ×2 at 0.4957 0.2063 0.7239; neighbours 2 Ti at 1.87–1.89 Å, 2 Li at 1.99–2.03 Å
O ×2 at 0.0900 0.3697 0.3012; neighbours 3 V at 1.95–2.09 Å, 1 Ti at 2.08 Å
O ×2 at 0.6081 0.8774 0.8106; neighbours 3 V at 1.98–2.04 Å, 1 Ti at 2.03 Å
O ×2 at 0.2726 0.7864 0.0005; neighbours 2 V at 1.78–1.97 Å, 1 Li at 2.14 Å, 1 Ti at 2.26 Å
O ×2 at 0.7885 0.2958 0.5182; neighbours 2 V at 1.91–1.96 Å, 1 Ti at 2.03 Å, 1 Li at 2.05 Å
O ×2 at 0.2845 0.4169 0.1014; neighbours 1 V at 1.84 Å, 1 Ti at 1.89 Å, 1 Li at 1.99 Å
O ×2 at 0.7911 0.9233 0.6004; neighbours 1 Ti at 1.79 Å, 1 V at 1.96 Å, 1 Li at 1.98 Å
Volume 180.8 Å³ per formula unit, formation energy -1075 kcal/mol

### Li4Ti2V3O10
Space group P-1 (No. 2), 38 atoms in the conventional cell
Cell: a = 6.477 Å, b = 7.694 Å, c = 7.819 Å, α = 95.63 °, β = 114.27 °, γ = 90.75 °
Li ×2 at 0.0965 0.7015 0.7769; neighbours 6 O at 2.00–2.37 Å
Li ×2 at 0.8154 0.5946 0.4075; neighbours 6 O at 2.07–2.20 Å
Li ×2 at 0.2501 0.7565 0.4871; neighbours 6 O at 1.98–2.33 Å
Li ×2 at 0.3203 0.0855 0.4045; neighbours 6 O at 2.01–2.25 Å
Ti ×2 at 0.3515 0.4555 0.3084; neighbours 6 O at 1.89–2.06 Å, 1 Ti at 2.82 Å
Ti ×2 at 0.8306 0.9465 0.3109; neighbours 6 O at 1.82–2.08 Å, 1 V at 2.89 Å, 1 Ti at 2.89 Å
V ×2 at 0.9689 0.6570 0.1027; neighbours 6 O at 1.93–2.08 Å, 1 V at 2.86 Å
V ×1 at 0.5000 0.5000 0.0000; neighbours 6 O at 2.01–2.05 Å
V ×1 at 0.0000 0.0000 0.0000; neighbours 6 O at 2.02–2.05 Å, 2 V at 2.86 Å
V ×2 at 0.4545 0.1447 0.0942; neighbours 6 O at 2.03–2.10 Å, 1 V at 2.75 Å, 1 Ti at 2.89 Å
O ×2 at 0.7734 0.4405 0.9442; neighbours 3 V at 1.99–2.04 Å, 1 Ti at 2.05 Å, 1 Li at 2.37 Å
O ×2 at 0.9138 0.4743 0.6641; neighbours 1 Ti at 1.90 Å, 4 Li at 2.00–2.15 Å, 1 V at 2.04 Å
O ×2 at 0.3937 0.6179 0.7618; neighbours 1 Ti at 2.01 Å, 2 V at 2.01–2.05 Å, 3 Li at 2.07–2.33 Å
O ×2 at 0.5322 0.6544 0.4671; neighbours 2 Ti at 1.89 Å, 3 Li at 2.06–2.17 Å
O ×2 at 0.9019 0.1178 0.7606; neighbours 2 V at 1.93–2.02 Å, 2 Li at 2.05–2.12 Å, 1 Ti at 2.08 Å
O ×2 at 0.6918 0.7241 0.1473; neighbours 1 Ti at 1.99 Å, 3 V at 2.03–2.10 Å, 1 Li at 2.20 Å
O ×2 at 0.0288 0.1588 0.4613; neighbours 2 Ti at 1.90–2.01 Å, 4 Li at 2.09–2.18 Å
O ×2 at 0.1794 0.2287 0.1463; neighbours 3 V at 2.05–2.08 Å, 1 Ti at 2.06 Å, 2 Li at 2.16–2.25 Å
O ×2 at 0.2565 0.9304 0.9269; neighbours 1 Li at 2.02 Å, 3 V at 2.03–2.05 Å, 1 Ti at 2.04 Å
O ×2 at 0.4140 0.9686 0.6568; neighbours 1 Ti at 1.82 Å, 3 Li at 1.98–2.11 Å, 1 V at 2.07 Å
Volume 176.5 Å³ per formula unit, formation energy -1185 kcal/mol